Relaxed crystal structures (computed, machine-learned potential, ±1.2 kcal/mol per atom)

### KLi7H16N8
Space group I4_1/a (No. 88), 256 atoms in the conventional cell, origin choice 2
Cell: a = 7.063 Å, c = 43.920 Å
K ×8 at 0.7500 0.2500 0.2500
Li ×8 at 0.0000 0.7500 0.1228
Li ×8 at 0.5000 0.2500 0.3129
Li ×8 at 0.0000 0.7500 0.0656
Li ×8 at 0.0000 0.7500 0.1797
Li ×8 at 0.0000 0.7500 0.3180
Li ×16 at 0.7530 0.9982 0.4322
H ×16 at 0.6898 0.3216 0.3602
H ×16 at 0.7095 0.1223 0.3438
H ×16 at 0.3063 0.7687 0.0216
H ×16 at 0.2582 0.6151 0.0470
H ×16 at 0.2146 0.6276 0.3484
H ×16 at 0.1961 0.8313 0.3635
H ×16 at 0.6929 0.1351 0.0366
H ×16 at 0.6774 0.3424 0.0236
N ×16 at 0.7568 0.2580 0.3423
N ×16 at 0.2502 0.7569 0.0429
N ×16 at 0.2597 0.7634 0.3457
N ×16 at 0.7448 0.2677 0.0403
Volume 273.9 Å³ per formula unit, formation energy −383 kcal/mol

---

### K2LiH6N3
Space group P4_2/m (No. 84), 48 atoms in the conventional cell
Cell: a = 6.797 Å, c = 11.622 Å
K ×4 at 0.5000 0.0000 0.3474
K ×2 at 0.5000 0.5000 0.5000
K ×2 at 0.0000 0.0000 0.2500
Li ×4 at 0.1380 0.8496 0.5000
H ×8 at 0.1762 0.2371 0.4316
H ×8 at 0.3201 0.6585 0.2906
H ×8 at 0.1572 0.5616 0.3720
N ×4 at 0.2034 0.1465 0.5000
N ×8 at 0.2156 0.6952 0.3503
Volume 134.2 Å³ per formula unit, formation energy −122 kcal/mol

---

### KLiNi2H3Se2O10
Space group Cm (No. 8), 38 atoms in the conventional cell
Cell: a = 10.033 Å, b = 6.133 Å, c = 7.968 Å, β = 119.96 °
K ×2 at 0.0114 0.5000 0.4664
Li ×2 at 0.4060 0.0000 0.7387
Ni ×4 at 0.7437 0.2455 0.9842
H ×2 at 0.2536 0.5000 0.2798
H ×2 at 0.2049 0.0000 0.7445
H ×2 at 0.0886 0.5000 0.1068
Se ×2 at 0.4096 0.5000 0.7360
Se ×2 at 0.0911 0.0000 0.2547
O ×2 at 0.2904 0.5000 0.5003
O ×2 at 0.2060 0.0000 0.4864
O ×4 at 0.0200 0.2281 0.7655
O ×4 at 0.9816 0.7815 0.1896
O ×2 at 0.1946 0.5000 0.1347
O ×2 at 0.2949 0.0000 0.8727
O ×2 at 0.7426 0.0000 0.8282
O ×2 at 0.6992 0.5000 0.1494
Volume 212.4 Å³ per formula unit, formation energy −528 kcal/mol

---

### KLiNi2H3Se2O10
Space group P1 (No. 1), 19 atoms in the conventional cell
Cell: a = 5.491 Å, b = 5.873 Å, c = 7.543 Å, α = 96.73 °, β = 107.43 °, γ = 109.85 °
K ×1 at 0.7900 0.3960 0.4553
Li ×1 at 0.3325 0.8497 0.5545
Ni ×1 at 0.0392 0.4679 0.0513
Ni ×1 at 0.4999 0.9878 0.9947
H ×1 at 0.5233 0.7222 0.2153
H ×1 at 0.5184 0.3455 0.7876
H ×1 at 0.5347 0.4732 0.9883
Se ×1 at 0.8808 0.9666 0.7139
Se ×1 at 0.1008 0.0108 0.2635
O ×1 at 0.7092 0.8915 0.4842
O ×1 at 0.2877 0.1602 0.4941
O ×1 at 0.6340 0.8381 0.7975
O ×1 at 0.0151 0.2696 0.7951
O ×1 at 0.3298 0.1176 0.1575
O ×1 at 0.0958 0.7029 0.2853
O ×1 at 0.4296 0.6605 0.0778
O ×1 at 0.6037 0.3586 0.9233
O ×1 at 0.1106 0.8380 0.7584
O ×1 at 0.9002 0.1956 0.1715
Volume 211.7 Å³ per formula unit, formation energy −521 kcal/mol

---

Relaxed crystal structures (±0.05 eV per atom)

### KLiNi2H3Se2O10
Space group P1 (No. 1), 19 atoms in the conventional cell
Cell: a = 5.831 Å, b = 5.834 Å, c = 7.419 Å, α = 68.82 °, β = 74.51 °, γ = 63.57 °
K ×1 at 0.4767 0.5072 0.5117; neighbours 10 O at 2.67–3.29 Å
Li ×1 at 0.0167 0.4129 0.2215; neighbours 4 O at 1.86–1.99 Å
Ni ×1 at 0.5675 0.4675 0.0128; neighbours 5 O at 1.78–2.04 Å
Ni ×1 at 0.5296 0.9727 0.0066; neighbours 6 O at 1.95–2.18 Å
H ×1 at 0.4061 0.1836 0.2753; neighbours 1 O at 0.97 Å
H ×1 at 0.6625 0.8599 0.6263; neighbours 1 O at 1.01 Å
H ×1 at 0.9028 0.6463 0.8445; neighbours 1 O at 0.97 Å
Se ×1 at 0.0497 0.1354 0.7318; neighbours 4 O at 1.62–1.69 Å
Se ×1 at 0.9075 0.9024 0.3185; neighbours 3 O at 1.67–1.79 Å
O ×1 at 0.0215 0.3218 0.5070; neighbours 1 Se at 1.63 Å, 1 Li at 1.99 Å, 2 K at 2.86–3.29 Å
O ×1 at 0.6212 0.9688 0.4896; neighbours 1 H at 1.01 Å, 1 Se at 1.79 Å, 2 K at 2.92–3.10 Å
O ×1 at 0.2216 0.2169 0.8214; neighbours 1 Se at 1.64 Å, 1 Ni at 2.18 Å, 1 K at 2.82 Å
O ×1 at 0.1661 0.8200 0.7483; neighbours 1 Se at 1.62 Å, 1 K at 2.71 Å
O ×1 at 0.8182 0.7802 0.1901; neighbours 1 Se at 1.67 Å, 1 Li at 1.89 Å, 1 Ni at 2.09 Å, 1 K at 3.12 Å
O ×1 at 0.8467 0.2220 0.1914; neighbours 1 Se at 1.68 Å, 1 Li at 1.89 Å, 1 Ni at 2.04 Å, 1 K at 3.16 Å
O ×1 at 0.3684 0.2601 0.1418; neighbours 1 H at 0.97 Å, 1 Li at 1.86 Å, 2 Ni at 1.88–2.00 Å
O ×1 at 0.7177 0.7089 0.8474; neighbours 1 H at 0.97 Å, 2 Ni at 1.88–2.02 Å
O ×1 at 0.7401 0.2235 0.8399; neighbours 1 Se at 1.69 Å, 2 Ni at 2.01–2.16 Å, 1 K at 2.80 Å
O ×1 at 0.3763 0.7089 0.1431; neighbours 2 Ni at 1.78–1.95 Å, 1 K at 2.67 Å
Volume 209.0 Å³ per formula unit, formation energy -23.43 eV per formula unit

### KLiNi2H3Se2O10
Space group P1 (No. 1), 19 atoms in the conventional cell
Cell: a = 5.530 Å, b = 6.804 Å, c = 7.323 Å, α = 101.41 °, β = 107.82 °, γ = 102.90 °
K ×1 at 0.5635 0.5569 0.1062; neighbours 8 O at 2.71–3.28 Å
Li ×1 at 0.4522 0.0678 0.2502; neighbours 4 O at 1.94–2.19 Å
Ni ×1 at 0.0847 0.0303 0.5385; neighbours 5 O at 1.83–2.07 Å
Ni ×1 at 0.4938 0.0038 0.8566; neighbours 5 O at 1.93–2.07 Å
H ×1 at 0.3071 0.7447 0.4946; neighbours 1 O at 0.98 Å
H ×1 at 0.7935 0.2587 0.5928; neighbours 1 O at 0.98 Å
H ×1 at 0.6143 0.0194 0.5406; neighbours 1 O at 1.02 Å
Se ×1 at 0.0274 0.2673 0.1649; neighbours 3 O at 1.65–1.72 Å
Se ×1 at 0.9268 0.7208 0.8084; neighbours 4 O at 1.62–1.67 Å
O ×1 at 0.1315 0.5199 0.2859; neighbours 1 Se at 1.65 Å, 2 K at 3.05–3.10 Å
O ×1 at 0.8442 0.4721 0.7888; neighbours 1 Se at 1.62 Å, 1 K at 3.20 Å
O ×1 at 0.6959 0.1946 0.1342; neighbours 1 Se at 1.72 Å, 1 Li at 1.94 Å, 1 Ni at 2.00 Å, 1 K at 2.75 Å
O ×1 at 0.1735 0.1450 0.3334; neighbours 1 Se at 1.72 Å, 1 Li at 1.96 Å, 1 Ni at 1.96 Å
O ×1 at 0.2471 0.8310 0.9573; neighbours 1 Se at 1.67 Å, 1 Ni at 2.01 Å, 1 Li at 2.19 Å, 1 K at 2.97 Å
O ×1 at 0.8787 0.7656 0.5900; neighbours 1 Se at 1.64 Å, 1 Ni at 2.07 Å, 1 K at 3.28 Å
O ×1 at 0.3741 0.8949 0.5645; neighbours 1 H at 0.98 Å, 2 Ni at 1.96–2.00 Å
O ×1 at 0.7504 0.1165 0.5042; neighbours 2 H at 0.98–1.02 Å, 1 Li at 1.98 Å, 1 Ni at 2.02 Å
O ×1 at 0.2882 0.1923 0.7951; neighbours 2 Ni at 1.83–1.93 Å, 1 K at 2.76 Å
O ×1 at 0.7554 0.8294 0.9225; neighbours 1 Se at 1.64 Å, 1 Ni at 2.07 Å, 1 K at 2.71 Å
Volume 244.9 Å³ per formula unit, formation energy -22.14 eV per formula unit

### KLiNi2H3Se2O10
Space group Cm (No. 8), 38 atoms in the conventional cell
Cell: a = 9.651 Å, b = 6.317 Å, c = 7.898 Å, β = 115.41 °
K ×2 at 0.9927 0.5000 0.4879; neighbours 8 O at 2.68–3.17 Å
Li ×2 at 0.6516 0.5000 0.6683; neighbours 4 O at 1.82–2.03 Å
Ni ×4 at 0.2395 0.2537 0.9852; neighbours 6 O at 1.94–2.19 Å
H ×2 at 0.9036 0.5000 0.8660; neighbours 1 O at 0.96 Å
H ×2 at 0.2373 0.5000 0.2723; neighbours 1 O at 0.99 Å
H ×2 at 0.0706 0.5000 0.1186; neighbours 1 O at 0.97 Å
Se ×2 at 0.5705 0.5000 0.2452; neighbours 4 O at 1.62–1.67 Å
Se ×2 at 0.4121 0.5000 0.7328; neighbours 4 O at 1.65–2.13 Å
O ×2 at 0.6922 0.5000 0.4633; neighbours 1 Se at 1.62 Å, 1 Li at 1.82 Å, 1 K at 2.82 Å
O ×2 at 0.2938 0.5000 0.5075; neighbours 1 Se at 1.65 Å, 1 K at 2.84 Å
O ×4 at 0.9633 0.2131 0.1983; neighbours 1 Se at 1.64 Å, 1 Ni at 2.10 Å, 1 K at 2.84 Å
O ×4 at 0.0334 0.7918 0.7521; neighbours 1 Se at 1.72 Å, 1 Li at 2.03 Å, 1 Ni at 2.07 Å, 1 K at 2.68 Å
O ×2 at 0.8180 0.5000 0.8981; neighbours 1 H at 0.96 Å, 1 Li at 1.84 Å, 2 Ni at 2.02 Å
O ×2 at 0.1761 0.5000 0.1341; neighbours 2 H at 0.97–0.99 Å, 2 Ni at 2.19 Å
O ×2 at 0.6757 0.5000 0.1241; neighbours 1 Se at 1.67 Å, 2 Ni at 2.18 Å, 1 K at 3.17 Å
O ×2 at 0.2451 0.5000 0.8416; neighbours 2 Ni at 1.94 Å, 1 Se at 2.13 Å, 1 K at 2.81 Å
Volume 217.5 Å³ per formula unit, formation energy -22.74 eV per formula unit